# Relaxed crystal structures (calculated, ±3 kJ/mol per atom)

### LiCuO
Space group Cmcm (No. 63), 12 atoms in the conventional cell
Cell: a = 3.388 Å, b = 9.157 Å, c = 4.946 Å
Li ×4 at 0.5000 0.2740 0.7500; neighbours 2 O at 1.84 Å
Cu ×4 at 0.5000 0.0000 0.5000; neighbours 2 O at 1.83 Å, 2 Cu at 2.47 Å
O ×4 at 0.5000 0.1479 0.2500; neighbours 2 Cu at 1.83 Å, 2 Li at 1.84 Å
Volume 38.4 Å³ per formula unit, formation energy -371 kJ/mol

### Li2CuP4O12
Space group P1 (No. 1), 38 atoms in the conventional cell
Cell: a = 4.643 Å, b = 8.348 Å, c = 10.644 Å, α = 89.96 °, β = 89.77 °, γ = 89.95 °
Li ×1 at 0.5249 0.9835 0.0325; neighbours 4 O at 1.87–2.43 Å
Li ×1 at 0.4795 0.5141 0.0305; neighbours 4 O at 1.87–2.41 Å
Li ×1 at 0.4744 0.4833 0.5326; neighbours 4 O at 1.86–2.45 Å
Li ×1 at 0.5216 0.0147 0.5328; neighbours 4 O at 1.87–2.40 Å
Cu ×1 at 0.5011 0.2501 0.7786; neighbours 4 O at 1.89–2.06 Å
Cu ×1 at 0.4982 0.7495 0.2760; neighbours 4 O at 1.89–2.05 Å
P ×1 at 0.9992 0.7515 0.9388; neighbours 4 O at 1.47–1.62 Å
P ×1 at 0.0078 0.5066 0.7461; neighbours 4 O at 1.48–1.60 Å
P ×1 at 0.9934 0.9940 0.7437; neighbours 4 O at 1.48–1.60 Å
P ×1 at 0.9990 0.7491 0.5489; neighbours 4 O at 1.48–1.62 Å
P ×1 at 0.0010 0.2511 0.4383; neighbours 4 O at 1.47–1.62 Å
P ×1 at 0.9908 0.0063 0.2454; neighbours 4 O at 1.48–1.60 Å
P ×1 at 0.0074 0.4937 0.2430; neighbours 4 O at 1.48–1.60 Å
P ×1 at 0.0015 0.2487 0.0484; neighbours 4 O at 1.48–1.62 Å
O ×1 at 0.2416 0.3301 0.9827; neighbours 1 P at 1.48 Å, 1 Li at 1.96 Å
O ×1 at 0.7639 0.1660 0.9832; neighbours 1 P at 1.48 Å, 1 Li at 1.96 Å
O ×1 at 0.8500 0.8736 0.8406; neighbours 2 P at 1.59–1.62 Å
O ×1 at 0.1508 0.6266 0.8430; neighbours 2 P at 1.59–1.62 Å
O ×1 at 0.2297 0.0843 0.8039; neighbours 1 P at 1.48 Å, 1 Cu at 1.89 Å
O ×1 at 0.7715 0.4157 0.8073; neighbours 1 P at 1.48 Å, 1 Cu at 1.89 Å
O ×1 at 0.2528 0.4180 0.6875; neighbours 1 P at 1.49 Å, 1 Li at 2.01 Å, 1 Cu at 2.06 Å
O ×1 at 0.7489 0.0830 0.6857; neighbours 1 P at 1.49 Å, 1 Li at 2.03 Å, 1 Cu at 2.06 Å
O ×1 at 0.1449 0.8772 0.6439; neighbours 2 P at 1.60–1.62 Å, 1 Li at 2.40 Å
O ×1 at 0.8562 0.6234 0.6471; neighbours 2 P at 1.60–1.62 Å, 1 Li at 2.45 Å
O ×1 at 0.2361 0.1688 0.5039; neighbours 1 P at 1.47 Å, 1 Li at 1.87 Å
O ×1 at 0.7691 0.3354 0.5052; neighbours 1 P at 1.47 Å, 1 Li at 1.86 Å
O ×1 at 0.2365 0.6658 0.4831; neighbours 1 P at 1.48 Å, 1 Li at 1.95 Å
O ×1 at 0.7592 0.8309 0.4843; neighbours 1 P at 1.48 Å, 1 Li at 1.96 Å
O ×1 at 0.8490 0.1267 0.3429; neighbours 2 P at 1.59–1.62 Å
O ×1 at 0.1498 0.3732 0.3396; neighbours 2 P at 1.58–1.62 Å
O ×1 at 0.7711 0.5849 0.3036; neighbours 1 P at 1.48 Å, 1 Cu at 1.89 Å
O ×1 at 0.2256 0.9141 0.3055; neighbours 1 P at 1.48 Å, 1 Cu at 1.89 Å
O ×1 at 0.2527 0.5819 0.1843; neighbours 1 P at 1.49 Å, 1 Li at 2.02 Å, 1 Cu at 2.05 Å
O ×1 at 0.7452 0.9191 0.1871; neighbours 1 P at 1.49 Å, 1 Li at 2.01 Å, 1 Cu at 2.05 Å
O ×1 at 0.1438 0.1229 0.1461; neighbours 2 P at 1.60–1.62 Å, 1 Li at 2.43 Å
O ×1 at 0.8561 0.3772 0.1435; neighbours 2 P at 1.60–1.62 Å, 1 Li at 2.41 Å
O ×1 at 0.7643 0.6695 0.0055; neighbours 1 P at 1.47 Å, 1 Li at 1.87 Å
O ×1 at 0.2313 0.8354 0.0048; neighbours 1 P at 1.47 Å, 1 Li at 1.87 Å
Volume 206.3 Å³ per formula unit, formation energy -4253 kJ/mol

### Li2CuPO4
Space group Pm (No. 6), 16 atoms in the conventional cell
Cell: a = 4.986 Å, b = 6.040 Å, c = 5.372 Å, β = 90.75 °
Li ×1 at 0.5057 0.5000 0.8493; neighbours 4 O at 1.96–2.01 Å
Li ×2 at 0.5149 0.2480 0.3279; neighbours 4 O at 1.97–2.00 Å
Li ×1 at 0.0079 0.0000 0.1587; neighbours 4 O at 1.89–2.00 Å
Cu ×2 at 0.9861 0.2500 0.6512; neighbours 4 O at 2.02–2.13 Å
P ×1 at 0.0120 0.5000 0.1717; neighbours 4 O at 1.53 Å
P ×1 at 0.4950 0.0000 0.8368; neighbours 4 O at 1.53 Å
O ×1 at 0.1181 0.5000 0.9049; neighbours 1 P at 1.53 Å, 1 Li at 1.96 Å, 2 Cu at 2.13 Å
O ×1 at 0.7034 0.5000 0.1768; neighbours 1 P at 1.54 Å, 3 Li at 1.97–2.01 Å
O ×2 at 0.1229 0.2902 0.3023; neighbours 1 P at 1.55 Å, 2 Li at 1.97–2.00 Å, 1 Cu at 2.02 Å
O ×2 at 0.5823 0.2090 0.6924; neighbours 1 P at 1.55 Å, 2 Li at 1.99 Å, 1 Cu at 2.04 Å
O ×1 at 0.1882 0.0000 0.8518; neighbours 1 P at 1.53 Å, 1 Li at 1.89 Å, 2 Cu at 2.10 Å
O ×1 at 0.6147 0.0000 0.1026; neighbours 1 P at 1.54 Å, 3 Li at 1.98 Å
Volume 80.9 Å³ per formula unit, formation energy -1745 kJ/mol